# Crystal structures (computed, ±0.03 eV/atom)

LiBi2P3O12
Space group P-1 (No. 2), 36 atoms in the conventional cell
Cell: a = 8.489 Å, b = 8.495 Å, c = 9.105 Å, α = 62.42 °, β = 62.69 °, γ = 61.61 °
Li ×2 at 0.1863 0.8310 0.9795
Bi ×2 at 0.8668 0.8796 0.4355
Bi ×2 at 0.6464 0.6521 0.0432
P ×2 at 0.7339 0.4581 0.7461
P ×2 at 0.9463 0.2713 0.2382
P ×2 at 0.5692 0.9615 0.2322
O ×2 at 0.8347 0.7713 0.8322
O ×2 at 0.7235 0.4593 0.9224
O ×2 at 0.8013 0.6070 0.5901
O ×2 at 0.8561 0.2555 0.7543
O ×2 at 0.4515 0.8344 0.9078
O ×2 at 0.7731 0.8920 0.2252
O ×2 at 0.8996 0.2058 0.4332
O ×2 at 0.5295 0.4932 0.7587
O ×2 at 0.8518 0.4884 0.1652
O ×2 at 0.4294 0.9698 0.4060
O ×2 at 0.8988 0.1613 0.1820
O ×2 at 0.5316 0.8467 0.1675
Volume 243.7 Å³ per formula unit, formation energy -1.996 eV/atom

Sr2CaV2Si4O14
Space group P1 (No. 1), 23 atoms in the conventional cell
Cell: a = 5.750 Å, b = 7.177 Å, c = 7.574 Å, α = 89.36 °, β = 75.20 °, γ = 76.27 °
Sr ×1 at 0.8029 0.7388 0.4491
Sr ×1 at 0.1506 0.2578 0.5799
Ca ×1 at 0.9656 0.5204 0.9924
V ×1 at 0.1149 0.8937 0.8409
V ×1 at 0.8706 0.1206 0.1683
Si ×1 at 0.5098 0.4812 0.8052
Si ×1 at 0.4449 0.5262 0.2311
Si ×1 at 0.4108 0.9796 0.2130
Si ×1 at 0.5885 0.0447 0.7845
O ×1 at 0.4843 0.7476 0.2243
O ×1 at 0.5278 0.2650 0.7239
O ×1 at 0.4239 0.4671 0.0280
O ×1 at 0.5088 0.0337 0.0035
O ×1 at 0.7706 0.5345 0.7375
O ×1 at 0.7158 0.4138 0.2526
O ×1 at 0.1211 0.0762 0.3009
O ×1 at 0.4257 0.9391 0.6946
O ×1 at 0.0010 0.1842 0.9313
O ×1 at 0.9873 0.8338 0.0777
O ×1 at 0.5664 0.0645 0.3280
O ×1 at 0.8776 0.9450 0.6959
O ×1 at 0.2662 0.6080 0.7564
O ×1 at 0.1982 0.5095 0.3724
Volume 293.1 Å³ per formula unit, formation energy -3.097 eV/atom

Gd2SiTeO4
Space group Pbcm (No. 57), 32 atoms in the conventional cell
Cell: a = 6.156 Å, b = 7.028 Å, c = 10.996 Å
Gd ×4 at 0.3898 0.2500 0.0000
Gd ×4 at 0.8870 0.4653 0.2500
Si ×4 at 0.1119 0.7500 0.5000
Te ×4 at 0.5965 0.0851 0.2500
O ×8 at 0.2706 0.5734 0.9649
O ×8 at 0.0532 0.2657 0.8829
Volume 118.9 Å³ per formula unit, formation energy -3.237 eV/atom


# Crystal structures (±5 kJ/mol per atom)

Ba2HoV3O11
Space group P2_1/c (No. 14), 68 atoms in the conventional cell
Cell: a = 12.269 Å, b = 7.651 Å, c = 11.043 Å, β = 103.98 °
Ba ×4 at 0.2243 0.7248 0.0538
Ba ×4 at 0.4460 0.2558 0.1090
Ho ×4 at 0.0104 0.4906 0.2831
V ×4 at 0.0929 0.2457 0.0207
V ×4 at 0.3196 0.4842 0.3260
V ×4 at 0.3104 0.0207 0.3235
O ×4 at 0.1852 0.5595 0.2779
O ×4 at 0.8267 0.4546 0.2068
O ×4 at 0.3384 0.2515 0.3334
O ×4 at 0.6207 0.0608 0.0327
O ×4 at 0.6066 0.0624 0.2714
O ×4 at 0.0063 0.2009 0.3760
O ×4 at 0.1134 0.0292 0.9995
O ×4 at 0.2131 0.3556 0.0518
O ×4 at 0.0183 0.2699 0.1379
O ×4 at 0.6304 0.4436 0.2859
O ×4 at 0.6176 0.4364 0.0409
Volume 251.5 Å³ per formula unit, formation energy -5007 kJ/mol

Pr2H5P3O10
Space group P2_1/c (No. 14), 80 atoms in the conventional cell
Cell: a = 9.544 Å, b = 7.960 Å, c = 13.470 Å, β = 113.43 °
Pr ×4 at 0.6830 0.0789 0.2322
Pr ×4 at 0.9091 0.2129 0.0377
P ×4 at 0.2679 0.1963 0.0989
P ×4 at 0.5540 0.2516 0.9457
P ×4 at 0.0445 0.1175 0.3284
H ×4 at 0.3052 0.2722 0.0196
H ×4 at 0.5007 0.3922 0.9804
H ×4 at 0.1440 0.2476 0.3330
H ×4 at 0.6374 0.4694 0.2480
H ×4 at 0.7205 0.4289 0.1696
O ×4 at 0.1920 0.3297 0.1430
O ×4 at 0.1434 0.0643 0.0433
O ×4 at 0.4124 0.1185 0.1800
O ×4 at 0.6570 0.1549 0.0470
O ×4 at 0.6627 0.3129 0.8942
O ×4 at 0.4157 0.1595 0.8701
O ×4 at 0.9409 0.1718 0.3845
O ×4 at 0.9390 0.0878 0.2093
O ×4 at 0.1399 0.9647 0.3809
O ×4 at 0.6526 0.3834 0.2014
Volume 234.8 Å³ per formula unit, formation energy -4506 kJ/mol

LiNi4P3O12
Space group P2_1/c (No. 14), 80 atoms in the conventional cell
Cell: a = 6.099 Å, b = 16.099 Å, c = 11.187 Å, β = 122.68 °
Li ×4 at 0.8850 0.5792 0.7059
Ni ×4 at 0.4667 0.9081 0.4624
Ni ×4 at 0.0143 0.8586 0.0051
Ni ×4 at 0.4970 0.7010 0.2468
Ni ×4 at 0.0025 0.2984 0.7560
P ×4 at 0.7912 0.9639 0.7922
P ×4 at 0.9499 0.6623 0.9497
P ×4 at 0.5373 0.7200 0.5414
O ×4 at 0.6258 0.9794 0.6321
O ×4 at 0.8823 0.7532 0.8801
O ×4 at 0.6039 0.8113 0.6024
O ×4 at 0.1117 0.9519 0.1392
O ×4 at 0.3794 0.7246 0.3795
O ×4 at 0.8826 0.3271 0.8874
O ×4 at 0.0348 0.9092 0.8354
O ×4 at 0.3534 0.0882 0.1553
O ×4 at 0.3003 0.3821 0.0993
O ×4 at 0.1007 0.6175 0.8966
O ×4 at 0.8081 0.6815 0.6032
O ×4 at 0.6104 0.3156 0.3961
Volume 231.1 Å³ per formula unit, formation energy -4015 kJ/mol

Li3CrSi6O15
Space group P6/mcc (No. 192), 100 atoms in the conventional cell
Cell: a = 9.854 Å, c = 14.374 Å
Li ×6 at 0.5000 0.5000 0.7500
Li ×4 at 0.6667 0.3333 0.5000
Li ×2 at 0.0000 0.0000 0.7500
Cr ×4 at 0.6667 0.3333 0.7500
Si ×24 at 0.7594 0.6339 0.1071
O ×24 at 0.7737 0.7207 0.6219
O ×12 at 0.7225 0.5656 0.0000
O ×24 at 0.6566 0.4927 0.8264
Volume 302.2 Å³ per formula unit, formation energy -7101 kJ/mol

CaV2O4
Space group I4_1/amd (No. 141), 28 atoms in the conventional cell, origin choice 2
Cell: a = 6.009 Å, c = 9.239 Å
Ca ×4 at 0.5000 0.7500 0.8750
V ×8 at 0.2500 0.2500 0.7500
O ×16 at 0.0000 0.0304 0.7742
Volume 83.4 Å³ per formula unit, formation energy -1861 kJ/mol

SnCN2SCl2
Space group P2_1/c (No. 14), 28 atoms in the conventional cell
Cell: a = 7.258 Å, b = 13.992 Å, c = 7.141 Å, β = 103.72 °
Sn ×4 at 0.0324 0.7091 0.8875
C ×4 at 0.4423 0.0071 0.7542
S ×4 at 0.8504 0.7971 0.6241
N ×4 at 0.3485 0.0808 0.7266
N ×4 at 0.5377 0.9335 0.7849
Cl ×4 at 0.1042 0.9438 0.3062
Cl ×4 at 0.3239 0.7774 0.0179
Volume 176.1 Å³ per formula unit, formation energy 106 kJ/mol